Average Na voltages between lowest structures, 0 K (computed, ±0.13 V)

| composition without Na | step | Na per unit of it | voltage against Na metal (V) |
| --- | --- | --- | --- |
| MnF3 | MnF3 to NaMnF3 | 0 to 1 | 4.18 |
| MnF4 | MnF4 to NaMnF4 | 0 to 1 | 5.87 |
| MoF6 | MoF6 to NaMoF6 | 0 to 1 | 4.40 |
| NiF3 | NiF3 to NaNiF3 | 0 to 1 | 6.01 |
| Rb2CoF6 | Rb2CoF6 to Rb2NaCoF6 | 0 to 1 | 5.80 |
| Rb2CrF6 | Rb2CrF6 to Rb2NaCrF6 | 0 to 1 | 5.32 |


Average Na voltages between lowest structures, 0 K (±0.14 V)

Rb2NbF6: step Rb2NbF6 to Rb2NaNbF6; Na per unit of it 0 to 1; voltage against Na metal 1.51 V. Rb2NiF6: step Rb2NiF6 to Rb2NaNiF6; Na per unit of it 0 to 1; voltage against Na metal 5.34 V.


Average Na voltages between lowest structures, 0 K (±0.13 V)

| composition without Na | step | Na per unit of it | voltage against Na metal (V) |
| --- | --- | --- | --- |
| SrCrF6 | SrCrF6 to NaSrCrF6 | 0 to 1 | 5.37 |
| TiF4 | TiF4 to NaTiF4 | 0 to 1 | 3.38 |


composition without Na  step                Na per unit of it  voltage against Na metal (V)
BiO2                    BiO2 to NaBiO2      0 to 1             2.75
BiO3                    NaBiO3 to Na2BiO3   1 to 2             2.79
BiO3                    Na2BiO3 to Na3BiO3  2 to 3             2.00
Bi4O7                   Bi4O7 to Na2Bi4O7   0 to 2             2.66


Average Na voltages between lowest structures, 0 K (±0.18 V)

CaFe2Si4O12: step CaFe2Si4O12 to NaCaFe2Si4O12; Na per unit of it 0 to 1; voltage against Na metal 2.86 V.


Average Na voltages between lowest structures, 0 K (±0.13 V)

| composition without Na | step | Na per unit of it | voltage against Na metal (V) |
| --- | --- | --- | --- |
| Co3O4 | Co3O4 to NaCo3O4 | 0 to 1 | 1.29 |